Polymorphs of Ba3RuF6 (calculated, ±6 kJ/mol)

a) R-3m, 256.2 Å³ per formula unit, relative energy 28.0 kJ/mol
   Ba: 6 F at 2.61–2.64 Å
   Ru: 6 F at 2.48 Å
   F: 1 Ru at 2.48 Å, 3 Ba at 2.61–2.64 Å
b) C2/m, 249.1 Å³ per formula unit, relative energy 0.0 kJ/mol
   Ba: 6 F at 2.63–2.75 Å
   Ba: 6 F at 2.58–2.60 Å
   Ru: 4 F at 2.16 Å
   F: 1 Ru at 2.16 Å, 3 Ba at 2.60–2.75 Å
   F: 3 Ba at 2.58–2.68 Å


Polymorphs of Ba3SbP (±0.8 kcal/mol)

A) Cm, 244.1 Å³ per formula unit, energy above the lowest 0.0 kcal/mol; a = 16.746 Å, b = 4.853 Å, c = 6.479 Å, β = 112.0 °
   Ba (0.914, 0.500, 0.516): 2 P at 3.19 Å, 2 Sb at 3.40 Å, 9 Ba at 4.26–5.31 Å
   Ba (0.002, 0.000, 0.101): 2 P at 3.32 Å, 2 Sb at 3.41 Å, 11 Ba at 4.27–5.00 Å
   Ba (0.689, 0.000, 0.787): 2 P at 3.27 Å, 2 Sb at 3.46 Å, 10 Ba at 4.26–5.31 Å
   Sb (0.847, 0.500, 0.951): 6 Ba at 3.40–3.46 Å
   P (0.048, 0.000, 0.646): 6 Ba at 3.19–3.32 Å

B) R3, 221.5 Å³ per formula unit, energy above the lowest 0.1 kcal/mol; a = 8.217 Å, c = 11.378 Å
   Ba (0.577, 0.596, 0.976): 2 P at 3.09–3.18 Å, 2 Sb at 3.56–3.59 Å, 8 Ba at 3.97–5.24 Å
   Sb (0.667, 0.333, 0.403): 6 Ba at 3.56–3.59 Å
   P (0.667, 0.333, 0.832): 6 Ba at 3.09–3.18 Å


Polymorphs of Ba3Sm (±3 kJ/mol)

a) P6_3/mmc, 234.7 Å³ per formula unit, energy above the lowest 0.0 kJ/mol; a = 8.707 Å, c = 7.151 Å
   Ba (0.168, 0.336, 0.250): 8 Ba at 4.31–4.39 Å, 4 Sm at 4.35 Å
   Sm (0.333, 0.667, 0.750): 12 Ba at 4.35 Å
b) Pm-3m, 236.6 Å³ per formula unit, energy above the lowest 0.4 kJ/mol; a = 6.185 Å
   Ba (0.500, 0.000, 0.000): 4 Sm at 4.37 Å, 8 Ba at 4.37 Å
   Sm (0.500, 0.500, 0.500): 12 Ba at 4.37 Å
c) I4/mmm, 236.0 Å³ per formula unit, energy above the lowest 0.4 kJ/mol; a = 6.198 Å, c = 12.286 Å
   Ba (0.000, 0.500, 0.250): 8 Ba at 4.36–4.38 Å, 4 Sm at 4.36 Å
   Ba (0.500, 0.500, 0.000): 8 Ba at 4.36 Å, 4 Sm at 4.38 Å
   Sm (0.000, 0.000, 0.000): 12 Ba at 4.36–4.38 Å